## Relaxed crystal structures (computed, ±0.03 eV per atom)

### Mg14VSiO16
Space group Cm (No. 8), 64 atoms in the conventional cell
Cell: a = 11.910 Å, b = 11.878 Å, c = 4.273 Å, β = 90.02 °
Mg ×4 at 0.7518 0.2508 0.9951; neighbours 6 O at 1.97–2.14 Å
Mg ×4 at 0.8740 0.1262 0.4943; neighbours 6 O at 2.09–2.14 Å
Mg ×4 at 0.1258 0.8737 0.4945; neighbours 6 O at 2.08–2.14 Å
Mg ×4 at 0.1245 0.3761 0.4963; neighbours 6 O at 2.09–2.18 Å
Mg ×4 at 0.8756 0.6244 0.4986; neighbours 6 O at 2.06–2.17 Å
Mg ×4 at 0.0046 0.2499 0.9952; neighbours 6 O at 2.05–2.20 Å
Mg ×2 at 0.7426 0.5000 0.9950; neighbours 6 O at 2.03–2.14 Å
Mg ×2 at 0.2449 0.5000 0.9949; neighbours 6 O at 2.08–2.18 Å
V ×2 at 0.4986 0.5000 0.9944; neighbours 6 O at 2.12 Å
Si ×2 at 0.9794 0.5000 0.0207; neighbours 3 O at 1.64–1.92 Å
O ×4 at 0.6270 0.6254 0.9944; neighbours 5 Mg at 2.03–2.14 Å, 1 V at 2.13 Å
O ×4 at 0.8729 0.3794 0.9924; neighbours 1 Si at 1.92 Å, 5 Mg at 2.10–2.20 Å
O ×4 at 0.8751 0.8709 0.9942; neighbours 5 Mg at 2.06–2.18 Å, 1 V at 2.12 Å
O ×4 at 0.1335 0.6352 0.9930; neighbours 5 Mg at 1.97–2.16 Å
O ×4 at 0.0002 0.2519 0.4940; neighbours 6 Mg at 2.09–2.14 Å
O ×2 at 0.7505 0.5000 0.4939; neighbours 6 Mg at 2.10–2.14 Å
O ×2 at 0.2491 0.5000 0.4937; neighbours 6 Mg at 2.09–2.14 Å
O ×2 at 0.5000 0.5000 0.4944; neighbours 4 Mg at 2.12 Å, 2 V at 2.14 Å
O ×4 at 0.7528 0.2531 0.4937; neighbours 6 Mg at 2.06–2.17 Å
O ×2 at 0.9994 0.5000 0.6414; neighbours 1 Si at 1.64 Å, 4 Mg at 2.17 Å
Volume 302.2 Å³ per formula unit, formation energy -92.58 eV per formula unit

---

### Mg3W2Si4O14
Space group Cc (No. 9), 92 atoms in the conventional cell
Cell: a = 17.070 Å, b = 7.483 Å, c = 9.714 Å, β = 123.18 °
Mg ×4 at 0.1742 0.9123 0.8959; neighbours 5 O at 1.95–2.23 Å
Mg ×4 at 0.8196 0.8748 0.6007; neighbours 4 O at 1.87–2.14 Å
Mg ×4 at 0.0079 0.3841 0.2594; neighbours 4 O at 1.98–2.14 Å
Si ×4 at 0.8150 0.7202 0.2872; neighbours 4 O at 1.61–1.63 Å
Si ×4 at 0.3808 0.1349 0.8996; neighbours 4 O at 1.60–1.65 Å
Si ×4 at 0.6894 0.2161 0.2165; neighbours 4 O at 1.60–1.62 Å
Si ×4 at 0.6224 0.8531 0.0990; neighbours 4 O at 1.60–1.66 Å
W ×4 at 0.9972 0.8204 0.2316; neighbours 6 O at 1.98–2.26 Å, 1 W at 2.44 Å
W ×4 at 0.9989 0.9851 0.0166; neighbours 6 O at 1.98–2.23 Å, 1 W at 2.44 Å
O ×4 at 0.0740 0.7786 0.6704; neighbours 1 Si at 1.66 Å, 2 Mg at 2.14 Å, 1 W at 2.21 Å
O ×4 at 0.9047 0.0035 0.5752; neighbours 1 Mg at 1.87 Å, 2 W at 1.98 Å
O ×4 at 0.0532 0.4056 0.9095; neighbours 1 Si at 1.60 Å, 1 Mg at 1.99 Å, 1 W at 2.23 Å
O ×4 at 0.1196 0.1394 0.7193; neighbours 1 Si at 1.62 Å, 2 W at 2.13–2.18 Å, 1 Mg at 2.23 Å
O ×4 at 0.7898 0.2676 0.3789; neighbours 2 Si at 1.62 Å
O ×4 at 0.3965 0.6453 0.8120; neighbours 1 Si at 1.62 Å, 2 W at 2.15–2.26 Å
O ×4 at 0.2176 0.7219 0.6180; neighbours 2 Si at 1.63 Å
O ×4 at 0.1545 0.4812 0.7299; neighbours 2 Si at 1.62–1.64 Å
O ×4 at 0.0747 0.9917 0.4163; neighbours 1 Mg at 1.95 Å, 2 W at 2.00 Å
O ×4 at 0.6989 0.2151 0.0613; neighbours 1 Si at 1.60 Å, 2 Mg at 1.99–2.05 Å
O ×4 at 0.8425 0.5215 0.2598; neighbours 2 Si at 1.62 Å
O ×4 at 0.7915 0.7008 0.4256; neighbours 1 Si at 1.61 Å, 2 Mg at 1.98–2.04 Å
O ×4 at 0.9475 0.5701 0.0859; neighbours 1 Si at 1.60 Å, 1 Mg at 1.98 Å, 1 W at 2.22 Å
O ×4 at 0.9298 0.7670 0.8315; neighbours 1 Si at 1.65 Å, 2 Mg at 2.14 Å, 1 W at 2.23 Å
Volume 259.7 Å³ per formula unit, formation energy -61.88 eV per formula unit

---

### Mg8W9SiO49
Space group P1 (No. 1), 134 atoms in the conventional cell
Cell: a = 13.151 Å, b = 13.230 Å, c = 14.169 Å, α = 89.17 °, β = 88.49 °, γ = 60.67 °
Mg: neighbours 5 to 6 O at 1.94–2.51 Å
Si: neighbours 4 O at 1.61–1.66 Å
W: neighbours 6 O at 1.73–2.43 Å
O: neighbours 0 to 3 W at 1.73–2.43 Å, 0 to 3 Mg at 1.94–2.51 Å, 0 to 1 O at 1.20–1.57 Å, 0 to 1 Si at 1.61–1.66 Å
Volume 1074.2 Å³ per formula unit, formation energy -122.72 eV per formula unit

---

### Mg14YSiO16
Space group Cm (No. 8), 64 atoms in the conventional cell
Cell: a = 12.236 Å, b = 12.317 Å, c = 4.301 Å, β = 90.47 °
Y ×2 at 0.0154 0.0000 0.0052; neighbours 6 O at 2.18–2.35 Å
Mg ×4 at 0.7459 0.7555 0.0051; neighbours 6 O at 1.97–2.19 Å
Mg ×4 at 0.6324 0.6402 0.5064; neighbours 6 O at 2.01–2.48 Å
Mg ×4 at 0.8685 0.8717 0.5040; neighbours 6 O at 2.05–2.23 Å
Mg ×4 at 0.3786 0.8761 0.5081; neighbours 6 O at 2.06–2.35 Å
Mg ×4 at 0.6247 0.1218 0.4972; neighbours 6 O at 2.06–2.17 Å
Mg ×4 at 0.4884 0.7560 0.0047; neighbours 6 O at 1.99–2.36 Å
Mg ×2 at 0.7586 0.0000 0.0011; neighbours 6 O at 2.06–2.16 Å
Mg ×2 at 0.2815 0.0000 0.0044; neighbours 4 O at 2.01–2.17 Å
Si ×2 at 0.5289 0.0000 0.9878; neighbours 3 O at 1.65–1.82 Å
O ×4 at 0.8706 0.1253 0.0042; neighbours 5 Mg at 2.06–2.16 Å, 1 Y at 2.35 Å
O ×4 at 0.6270 0.8888 0.9965; neighbours 1 Si at 1.82 Å, 5 Mg at 2.11–2.36 Å
O ×4 at 0.6149 0.3476 0.0077; neighbours 4 Mg at 2.01–2.17 Å, 1 Y at 2.24 Å
O ×4 at 0.3607 0.1433 0.0139; neighbours 5 Mg at 1.97–2.20 Å
O ×4 at 0.4968 0.7568 0.5065; neighbours 6 Mg at 2.06–2.23 Å
O ×2 at 0.7487 0.0000 0.5018; neighbours 6 Mg at 2.13–2.16 Å
O ×2 at 0.2661 0.0000 0.5066; neighbours 6 Mg at 2.06–2.38 Å
O ×2 at 0.9869 0.0000 0.5050; neighbours 4 Mg at 2.14–2.48 Å, 2 Y at 2.18 Å
O ×4 at 0.7442 0.7603 0.5060; neighbours 6 Mg at 2.01–2.35 Å
O ×2 at 0.5089 0.0000 0.3678; neighbours 1 Si at 1.65 Å, 4 Mg at 2.13–2.29 Å
Volume 324.1 Å³ per formula unit, formation energy -91.87 eV per formula unit

---

### Mg3Y2Si3O12
Space group Ia-3d (No. 230), 160 atoms in the conventional cell
Cell: a = 12.115 Å
Y ×16 at 0.0000 0.0000 0.0000; neighbours 6 O at 2.19 Å
Mg ×24 at 0.1250 0.0000 0.2500; neighbours 8 O at 2.33–2.39 Å
Si ×24 at 0.3750 0.0000 0.2500; neighbours 4 O at 1.64 Å
O ×96 at 0.5834 0.6896 0.7873; neighbours 1 Si at 1.64 Å, 1 Y at 2.19 Å, 2 Mg at 2.33–2.39 Å
Volume 222.3 Å³ per formula unit, formation energy -65.33 eV per formula unit
Same arrangement of atoms: Sr3Y2Ge3O12, Ca3Sc2Si3O12, Ag2Zn3Si3O12, Mg3Al2Si3O12

---

### MgSm3Ti4O14
Space group P1 (No. 1), 22 atoms in the conventional cell
Cell: a = 7.059 Å, b = 7.061 Å, c = 7.092 Å, α = 61.66 °, β = 61.65 °, γ = 61.08 °
Sm ×1 at 0.4990 0.9966 0.4955; neighbours 8 O at 2.26–2.52 Å
Sm ×1 at 0.5043 0.5038 0.0045; neighbours 8 O at 2.27–2.50 Å
Sm ×1 at 0.9970 0.4991 0.4954; neighbours 8 O at 2.26–2.52 Å
Mg ×1 at 0.4565 0.4560 0.5811; neighbours 5 O at 2.01–2.23 Å
Ti ×1 at 0.0035 0.0024 0.9929; neighbours 6 O at 1.90–2.03 Å
Ti ×1 at 0.0032 0.5042 0.9954; neighbours 6 O at 1.91–1.99 Å
Ti ×1 at 0.9895 0.9900 0.5078; neighbours 6 O at 1.90–1.99 Å
Ti ×1 at 0.5007 0.0053 0.9986; neighbours 6 O at 1.92–2.01 Å
O ×1 at 0.6722 0.0900 0.6658; neighbours 2 Ti at 1.90–2.01 Å, 1 Mg at 2.22 Å, 1 Sm at 2.51 Å
O ×1 at 0.0836 0.6740 0.0780; neighbours 2 Ti at 1.93 Å, 2 Sm at 2.49 Å
O ×1 at 0.6883 0.6876 0.0564; neighbours 2 Ti at 1.91–1.93 Å, 1 Sm at 2.46 Å
O ×1 at 0.0756 0.0752 0.6769; neighbours 2 Ti at 1.90–1.97 Å, 2 Sm at 2.51 Å
O ×1 at 0.6746 0.0828 0.0783; neighbours 2 Ti at 1.93–1.95 Å, 2 Sm at 2.49 Å
O ×1 at 0.0900 0.6716 0.6660; neighbours 2 Ti at 1.91–1.99 Å, 1 Mg at 2.23 Å, 1 Sm at 2.51 Å
O ×1 at 0.3100 0.9608 0.3080; neighbours 2 Ti at 1.92–1.99 Å, 1 Sm at 2.44 Å
O ×1 at 0.9229 0.3316 0.9164; neighbours 2 Ti at 1.93–1.96 Å, 2 Sm at 2.47–2.52 Å
O ×1 at 0.3295 0.3294 0.9210; neighbours 2 Ti at 1.94–1.95 Å, 1 Mg at 2.02 Å, 1 Sm at 2.50 Å
O ×1 at 0.9152 0.9145 0.3332; neighbours 2 Ti at 1.90–2.03 Å, 2 Sm at 2.46 Å
O ×1 at 0.3323 0.9224 0.9164; neighbours 2 Ti at 1.94–1.96 Å, 2 Sm at 2.47–2.52 Å
O ×1 at 0.9597 0.3106 0.3079; neighbours 2 Ti at 1.94–1.99 Å, 1 Sm at 2.44 Å
O ×1 at 0.6101 0.6097 0.6169; neighbours 1 Mg at 2.02 Å, 3 Sm at 2.27–2.31 Å
O ×1 at 0.3824 0.3821 0.3875; neighbours 1 Mg at 2.01 Å, 3 Sm at 2.26 Å
Volume 258.2 Å³ per formula unit, formation energy -74.68 eV per formula unit

---

### MgSm8Ti4O20
Space group P1 (No. 1), 33 atoms in the conventional cell
Cell: a = 3.633 Å, b = 7.706 Å, c = 15.953 Å, α = 87.22 °, β = 89.45 °, γ = 89.79 °
Sm ×1 at 0.7656 0.8640 0.9326; neighbours 7 O at 2.27–2.56 Å
Sm ×1 at 0.7509 0.8758 0.2593; neighbours 6 O at 2.28–2.38 Å
Sm ×1 at 0.2880 0.6398 0.7733; neighbours 6 O at 2.28–2.63 Å
Sm ×1 at 0.2475 0.6122 0.4108; neighbours 8 O at 2.29–3.20 Å
Sm ×1 at 0.7290 0.3182 0.5631; neighbours 7 O at 2.24–2.54 Å
Sm ×1 at 0.7534 0.3667 0.2365; neighbours 6 O at 2.30–2.36 Å
Sm ×1 at 0.2368 0.1471 0.7456; neighbours 6 O at 2.29–2.38 Å
Sm ×1 at 0.2600 0.1525 0.0726; neighbours 7 O at 2.30–2.60 Å
Mg ×1 at 0.1839 0.6291 0.5966; neighbours 5 O at 1.95–2.37 Å
Ti ×1 at 0.7293 0.9032 0.5760; neighbours 6 O at 1.87–2.46 Å
Ti ×1 at 0.2591 0.6500 0.0876; neighbours 5 O at 1.79–1.97 Å
Ti ×1 at 0.7513 0.3691 0.9186; neighbours 5 O at 1.81–1.98 Å
Ti ×1 at 0.2420 0.1171 0.4158; neighbours 6 O at 1.86–2.78 Å
O ×1 at 0.2682 0.9027 0.8330; neighbours 4 Sm at 2.28–2.43 Å
O ×1 at 0.2368 0.8693 0.5487; neighbours 3 Ti at 1.87–2.78 Å, 1 Mg at 1.98 Å, 1 Sm at 3.03 Å
O ×1 at 0.2468 0.8941 0.3505; neighbours 1 Ti at 2.05 Å, 3 Sm at 2.33 Å
O ×1 at 0.2615 0.8685 0.0179; neighbours 1 Ti at 1.97 Å, 3 Sm at 2.27–2.39 Å
O ×1 at 0.7782 0.7205 0.6787; neighbours 1 Mg at 2.10 Å, 1 Ti at 2.12 Å, 2 Sm at 2.39–2.46 Å
O ×1 at 0.2551 0.7638 0.1827; neighbours 1 Ti at 1.79 Å, 2 Sm at 2.37 Å
O ×1 at 0.7346 0.6147 0.5164; neighbours 2 Mg at 2.09–2.37 Å, 3 Sm at 2.37–2.50 Å, 1 Ti at 2.46 Å
O ×1 at 0.7771 0.6037 0.8623; neighbours 1 Ti at 1.98 Å, 3 Sm at 2.29–2.35 Å
O ×1 at 0.7605 0.6241 0.0498; neighbours 2 Ti at 1.93 Å, 1 Sm at 2.56 Å
O ×1 at 0.7499 0.5950 0.3242; neighbours 4 Sm at 2.29–2.35 Å
O ×1 at 0.2424 0.4069 0.6590; neighbours 1 Mg at 1.95 Å, 4 Sm at 2.38–2.63 Å
O ×1 at 0.2611 0.3971 0.9545; neighbours 2 Ti at 1.88–1.96 Å, 1 Sm at 2.60 Å
O ×1 at 0.2571 0.4175 0.1448; neighbours 1 Ti at 1.97 Å, 3 Sm at 2.35–2.39 Å
O ×1 at 0.2355 0.3387 0.4803; neighbours 1 Ti at 2.04 Å, 3 Sm at 2.24–2.33 Å
O ×1 at 0.7349 0.2705 0.8181; neighbours 1 Ti at 1.81 Å, 2 Sm at 2.37 Å
O ×1 at 0.2513 0.2549 0.3166; neighbours 1 Ti at 1.86 Å, 3 Sm at 2.36–3.20 Å
O ×1 at 0.7649 0.1519 0.9835; neighbours 1 Ti at 1.93 Å, 3 Sm at 2.30–2.40 Å
O ×1 at 0.7387 0.0896 0.6597; neighbours 1 Ti at 2.01 Å, 3 Sm at 2.28–2.34 Å
O ×1 at 0.7415 0.0779 0.4644; neighbours 3 Ti at 1.99–2.18 Å, 1 Sm at 2.49 Å
O ×1 at 0.7570 0.1103 0.1664; neighbours 4 Sm at 2.28–2.37 Å
Volume 446.1 Å³ per formula unit, formation energy -115.12 eV per formula unit

---

### MgSm8Ti4O20
Space group Pm (No. 6), 33 atoms in the conventional cell
Cell: a = 7.774 Å, b = 3.705 Å, c = 15.733 Å, β = 94.33 °
Sm ×1 at 0.1484 0.0000 0.0634; neighbours 7 O at 2.25–2.63 Å
Sm ×1 at 0.0875 0.0000 0.7429; neighbours 7 O at 2.26–2.43 Å
Sm ×1 at 0.4038 0.5000 0.2257; neighbours 6 O at 2.28–2.45 Å
Sm ×1 at 0.3332 0.5000 0.5893; neighbours 7 O at 2.30–2.43 Å
Sm ×1 at 0.6208 0.0000 0.4110; neighbours 7 O at 2.22–2.68 Å
Sm ×1 at 0.5972 0.0000 0.7551; neighbours 7 O at 2.30–2.52 Å
Sm ×1 at 0.8738 0.5000 0.2268; neighbours 6 O at 2.21–2.87 Å
Sm ×1 at 0.8388 0.5000 0.9260; neighbours 7 O at 2.32–2.63 Å
Mg ×1 at 0.9288 0.5000 0.4145; neighbours 5 O at 1.89–2.42 Å
Ti ×1 at 0.2130 0.0000 0.4096; neighbours 5 O at 1.85–2.15 Å
Ti ×1 at 0.3567 0.5000 0.9148; neighbours 6 O at 1.79–2.51 Å
Ti ×1 at 0.6152 0.0000 0.0628; neighbours 6 O at 1.92–2.36 Å
Ti ×1 at 0.8146 0.5000 0.6140; neighbours 5 O at 1.83–1.93 Å
O ×1 at 0.1252 0.5000 0.1680; neighbours 4 Sm at 2.22–2.49 Å
O ×1 at 0.1639 0.5000 0.4557; neighbours 1 Mg at 1.89 Å, 2 Ti at 2.04 Å, 1 Sm at 2.39 Å
O ×1 at 0.0531 0.5000 0.6476; neighbours 1 Ti at 1.89 Å, 3 Sm at 2.39–2.43 Å
O ×1 at 0.1433 0.5000 0.9820; neighbours 1 Ti at 2.03 Å, 3 Sm at 2.25–2.46 Å
O ×1 at 0.3585 0.0000 0.3218; neighbours 1 Ti at 1.85 Å, 3 Sm at 2.39–2.43 Å
O ×1 at 0.2126 0.5000 0.8204; neighbours 1 Ti at 1.79 Å, 2 Sm at 2.38 Å
O ×1 at 0.4121 0.0000 0.5001; neighbours 1 Ti at 2.02 Å, 3 Sm at 2.22–2.43 Å
O ×1 at 0.4146 0.0000 0.1396; neighbours 1 Ti at 2.04 Å, 3 Sm at 2.30 Å
O ×1 at 0.3877 0.0000 0.9542; neighbours 3 Ti at 1.96–2.36 Å, 1 Sm at 2.63 Å
O ×1 at 0.3354 0.0000 0.6765; neighbours 4 Sm at 2.26–2.30 Å
O ×1 at 0.6589 0.5000 0.3272; neighbours 4 Sm at 2.31–2.45 Å, 1 Mg at 2.42 Å
O ×1 at 0.5934 0.5000 0.0326; neighbours 3 Ti at 1.92–2.51 Å, 1 Sm at 2.63 Å
O ×1 at 0.5621 0.5000 0.8500; neighbours 1 Ti at 1.96 Å, 3 Sm at 2.38–2.41 Å
O ×1 at 0.7607 0.5000 0.4984; neighbours 1 Ti at 1.83 Å, 1 Mg at 1.93 Å, 2 Sm at 2.51 Å
O ×1 at 0.7540 0.0000 0.1733; neighbours 1 Ti at 1.98 Å, 2 Sm at 2.21 Å
O ×1 at 0.6056 0.5000 0.6656; neighbours 1 Ti at 1.87 Å, 3 Sm at 2.33–2.35 Å
O ×1 at 0.8513 0.0000 0.0145; neighbours 1 Ti at 2.04 Å, 3 Sm at 2.32–2.38 Å
O ×1 at 0.9455 0.0000 0.3639; neighbours 2 Mg at 2.02 Å, 1 Ti at 2.15 Å, 3 Sm at 2.68–2.87 Å
O ×1 at 0.8240 0.0000 0.6491; neighbours 2 Ti at 1.93 Å, 2 Sm at 2.43–2.52 Å
O ×1 at 0.8646 0.0000 0.8327; neighbours 4 Sm at 2.32–2.38 Å
Volume 451.9 Å³ per formula unit, formation energy -115.76 eV per formula unit